## Crystal structures (computed, ±1.2 kcal/mol per atom)

Ni3Mn2CrP6O24
Space group P1 (No. 1), 36 atoms in the conventional cell
Cell: a = 8.057 Å, b = 8.080 Å, c = 8.418 Å, α = 93.33 °, β = 117.24 °, γ = 117.22 °
Mn ×1 at 0.0033 0.0030 0.9992
Mn ×1 at 0.0029 0.5010 0.5041
Cr ×1 at 0.2859 0.8545 0.1452
Ni ×1 at 0.7033 0.1353 0.8468
Ni ×1 at 0.2880 0.3625 0.6497
Ni ×1 at 0.7162 0.6413 0.3519
P ×1 at 0.2173 0.4573 0.2523
P ×1 at 0.5158 0.7551 0.9604
P ×1 at 0.7819 0.0472 0.5322
P ×1 at 0.2083 0.9449 0.4640
P ×1 at 0.4819 0.2530 0.0353
P ×1 at 0.7938 0.5408 0.7533
O ×1 at 0.5814 0.5241 0.6911
O ×1 at 0.1798 0.1086 0.4968
O ×1 at 0.0455 0.2490 0.0962
O ×1 at 0.3484 0.3092 0.8888
O ×1 at 0.1886 0.6091 0.1627
O ×1 at 0.1611 0.4584 0.4042
O ×1 at 0.6990 0.9169 0.9353
O ×1 at 0.3190 0.6037 0.7665
O ×1 at 0.4159 0.9611 0.6103
O ×1 at 0.9529 0.2525 0.5464
O ×1 at 0.1617 0.9147 0.2576
O ×1 at 0.6008 0.1757 0.9926
O ×1 at 0.4068 0.8427 0.0165
O ×1 at 0.8239 0.0659 0.7349
O ×1 at 0.0190 0.7354 0.4361
O ×1 at 0.5570 0.0024 0.3796
O ×1 at 0.6751 0.4128 0.2358
O ×1 at 0.3084 0.0939 0.0754
O ×1 at 0.8447 0.5486 0.5946
O ×1 at 0.8239 0.3861 0.8289
O ×1 at 0.6396 0.6947 0.1114
O ×1 at 0.9822 0.7542 0.9139
O ×1 at 0.8218 0.8873 0.5003
O ×1 at 0.4448 0.4968 0.3299
Volume 407.7 Å³ per formula unit, formation energy -1683 kcal/mol

---

NiMn3Cr2P6O24
Space group P1 (No. 1), 36 atoms in the conventional cell
Cell: a = 8.168 Å, b = 8.171 Å, c = 8.275 Å, α = 61.96 °, β = 61.98 °, γ = 62.06 °
Mn ×1 at 0.8603 0.8510 0.8590
Mn ×1 at 0.6426 0.6456 0.6414
Mn ×1 at 0.3504 0.3598 0.3588
Cr ×1 at 0.9990 0.0017 0.0002
Cr ×1 at 0.5023 0.4989 0.5011
Ni ×1 at 0.1431 0.1422 0.1415
P ×1 at 0.2500 0.5481 0.9478
P ×1 at 0.9517 0.2485 0.5487
P ×1 at 0.5444 0.9573 0.2536
P ×1 at 0.4592 0.0409 0.7540
P ×1 at 0.0460 0.7514 0.4491
P ×1 at 0.7484 0.4549 0.0443
O ×1 at 0.6719 0.5125 0.8822
O ×1 at 0.5108 0.8882 0.6655
O ×1 at 0.0902 0.7565 0.9303
O ×1 at 0.8857 0.6707 0.5028
O ×1 at 0.1885 0.3928 0.9705
O ×1 at 0.4102 0.5763 0.7381
O ×1 at 0.9296 0.0943 0.7556
O ×1 at 0.7419 0.4122 0.5731
O ×1 at 0.6125 0.9839 0.8393
O ×1 at 0.5705 0.7453 0.4133
O ×1 at 0.2527 0.0520 0.8988
O ×1 at 0.0140 0.8269 0.5969
O ×1 at 0.9780 0.1911 0.3912
O ×1 at 0.7519 0.9444 0.1066
O ×1 at 0.4549 0.2460 0.6025
O ×1 at 0.3940 0.9775 0.1879
O ×1 at 0.2514 0.5860 0.4387
O ×1 at 0.0589 0.8975 0.2444
O ×1 at 0.5898 0.4397 0.2492
O ×1 at 0.8253 0.6062 0.0122
O ×1 at 0.1087 0.3184 0.5166
O ×1 at 0.8988 0.2501 0.0537
O ×1 at 0.4915 0.1154 0.3317
O ×1 at 0.3211 0.5157 0.0994
Volume 407.9 Å³ per formula unit, formation energy -1861 kcal/mol

---

CrMn2NiSb2
Space group R3m (No. 160), 18 atoms in the conventional cell
Cell: a = 4.324 Å, c = 20.056 Å
Mn ×3 at 0.0000 0.0000 0.0139
Mn ×3 at 0.3333 0.6667 0.0812
Cr ×3 at 0.6667 0.3333 0.0937
Ni ×3 at 0.0000 0.0000 0.2860
Sb ×3 at 0.0000 0.0000 0.1552
Sb ×3 at 0.3333 0.6667 0.2870
Volume 108.2 Å³ per formula unit, formation energy -5 kcal/mol
Same arrangement of atoms: Mn2NiPtSb2

---

CrMnNi4Sn2
Space group R-3m (No. 166), 24 atoms in the conventional cell
Cell: a = 4.260 Å, c = 20.878 Å
Mn ×3 at 0.3333 0.6667 0.1667
Cr ×3 at 0.0000 0.0000 0.0000
Ni ×6 at 0.3333 0.6667 0.2904
Ni ×6 at 0.0000 0.0000 0.1262
Sn ×6 at 0.0000 0.0000 0.2515
Volume 109.4 Å³ per formula unit, formation energy -39 kcal/mol
Same arrangement of atoms: CrFeCo4Al2, VFeCo4Ga2, Fe2Co4GaSi

---

Mn5Cr4O12
Space group P-1 (No. 2), 42 atoms in the conventional cell
Cell: a = 6.025 Å, b = 8.350 Å, c = 10.294 Å, α = 66.42 °, β = 73.54 °, γ = 89.70 °
Mn ×2 at 0.9231 0.0428 0.6627
Mn ×2 at 0.5785 0.7088 0.3299
Mn ×2 at 0.2533 0.3745 0.9954
Mn ×2 at 0.8284 0.3356 0.3299
Mn ×1 at 0.5000 0.0000 0.0000
Mn ×1 at 0.0000 0.5000 0.5000
Cr ×2 at 0.6633 0.1655 0.1671
Cr ×2 at 0.1614 0.6664 0.1649
Cr ×1 at 0.5000 0.0000 0.5000
Cr ×2 at 0.3282 0.3323 0.3333
Cr ×1 at 0.0000 0.0000 0.0000
O ×2 at 0.7082 0.4299 0.6625
O ×2 at 0.3612 0.0944 0.3320
O ×2 at 0.0336 0.7644 0.9940
O ×2 at 0.8228 0.5747 0.8242
O ×2 at 0.4823 0.2406 0.4900
O ×2 at 0.1513 0.9060 0.1573
O ×2 at 0.9962 0.7237 0.5234
O ×2 at 0.6496 0.3918 0.1886
O ×2 at 0.3251 0.0607 0.8571
O ×2 at 0.1477 0.4303 0.6826
O ×2 at 0.8009 0.1007 0.3352
O ×2 at 0.4694 0.7666 0.0030
Volume 225.9 Å³ per formula unit, formation energy -1090 kcal/mol

---

MnCrO4
Space group Pnma (No. 62), 24 atoms in the conventional cell
Cell: a = 10.283 Å, b = 6.069 Å, c = 4.978 Å
Mn ×4 at 0.2746 0.7500 0.4211
Cr ×4 at 0.0846 0.7500 0.8562
O ×8 at 0.1583 0.5313 0.7170
O ×4 at 0.4274 0.7500 0.6957
O ×4 at 0.1093 0.7500 0.1788
Volume 77.7 Å³ per formula unit, formation energy -252 kcal/mol